Relaxed crystal structures (calculated, ±0.03 eV/atom)

Li4Ti2Sn3V3O16
Space group Cm (No. 8), 56 atoms in the conventional cell
Cell: a = 10.502 Å, b = 5.994 Å, c = 9.497 Å, β = 90.51 °
Li ×2 at 0.8259 0.5000 0.8949; neighbours 4 O at 1.93–2.05 Å
Li ×2 at 0.5109 0.5000 0.9876; neighbours 4 O at 1.74–2.07 Å
Li ×2 at 0.5069 0.5000 0.5003; neighbours 4 O at 1.75–2.02 Å
Li ×2 at 0.6662 0.0000 0.3977; neighbours 4 O at 1.92–2.03 Å
Ti ×2 at 0.8218 0.5000 0.5002; neighbours 6 O at 1.83–2.26 Å
Ti ×2 at 0.6571 0.0000 0.9780; neighbours 6 O at 1.89–2.21 Å
V ×2 at 0.6717 0.5000 0.2138; neighbours 6 O at 2.00–2.04 Å
V ×4 at 0.5818 0.2336 0.7146; neighbours 6 O at 1.99–2.17 Å, 1 V at 2.80 Å
Sn ×4 at 0.9172 0.7465 0.2142; neighbours 6 O at 2.01–2.11 Å
Sn ×2 at 0.8302 0.0000 0.7125; neighbours 6 O at 1.99–2.10 Å
O ×4 at 0.9120 0.7451 0.5913; neighbours 1 Ti at 1.95 Å, 1 Li at 2.02 Å, 1 Sn at 2.10 Å, 1 V at 2.13 Å
O ×2 at 0.9835 0.5000 0.3443; neighbours 1 Li at 1.98 Å, 2 Sn at 2.04 Å, 1 Ti at 2.26 Å
O ×2 at 0.8349 0.5000 0.0983; neighbours 1 Li at 1.93 Å, 2 Sn at 2.03 Å, 1 V at 2.04 Å
O ×2 at 0.5037 0.5000 0.3163; neighbours 1 Li at 1.75 Å, 2 Sn at 2.01 Å, 1 V at 2.02 Å
O ×2 at 0.5012 0.5000 0.8043; neighbours 1 Li at 1.74 Å, 1 Sn at 1.99 Å, 2 V at 2.00 Å
O ×4 at 0.7596 0.7167 0.3418; neighbours 1 V at 2.00 Å, 1 Li at 2.03 Å, 1 Sn at 2.07 Å, 1 Ti at 2.09 Å
O ×2 at 0.8400 0.0000 0.0940; neighbours 2 Sn at 2.06 Å, 1 Li at 2.07 Å, 1 Ti at 2.21 Å
O ×2 at 0.6706 0.5000 0.5949; neighbours 1 Ti at 1.83 Å, 1 Li at 1.93 Å, 2 V at 2.17 Å
O ×4 at 0.7377 0.2173 0.8486; neighbours 1 Li at 1.98 Å, 1 Ti at 1.99 Å, 1 V at 2.07 Å, 1 Sn at 2.08 Å
O ×2 at 0.6670 0.0000 0.6004; neighbours 1 Li at 1.92 Å, 2 V at 1.99 Å, 1 Sn at 2.01 Å
O ×4 at 0.5872 0.2540 0.0985; neighbours 1 Li at 1.98 Å, 1 V at 2.04 Å, 1 Ti at 2.04 Å, 1 Sn at 2.11 Å
O ×2 at 0.5165 0.0000 0.8523; neighbours 1 Ti at 1.89 Å, 2 V at 2.04 Å, 1 Li at 2.05 Å
Volume 298.9 Å³ per formula unit, formation energy -2.434 eV/atom

---

Bi2Te2O
Space group P4/nmm (No. 129), 10 atoms in the conventional cell, origin choice 2
Cell: a = 4.177 Å, c = 15.776 Å
Bi ×2 at 0.2500 0.2500 0.1431; neighbours 5 Te at 2.85–3.07 Å
Bi ×2 at 0.7500 0.7500 0.4263; neighbours 4 O at 2.39 Å, 4 Te at 3.37 Å
Te ×2 at 0.7500 0.7500 0.0907; neighbours 4 Bi at 3.07 Å
Te ×2 at 0.2500 0.2500 0.3239; neighbours 5 Bi at 2.85–3.37 Å
O ×2 at 0.7500 0.2500 0.5000; neighbours 4 Bi at 2.39 Å
Volume 137.6 Å³ per formula unit, formation energy -0.416 eV/atom

---

NaBa3Mn4Si6O23
Space group P2_1/c (No. 14), 148 atoms in the conventional cell
Cell: a = 6.973 Å, b = 22.806 Å, c = 13.908 Å, β = 119.37 °
Ba ×4 at 0.4923 0.7962 0.9904; neighbours 10 O at 2.59–3.57 Å
Ba ×4 at 0.9720 0.7002 0.9711; neighbours 9 O at 2.65–3.21 Å
Ba ×4 at 0.2313 0.4981 0.7429; neighbours 11 O at 2.64–3.56 Å
Na ×4 at 0.3209 0.9045 0.7192; neighbours 7 O at 2.34–2.85 Å
Mn ×4 at 0.1176 0.6538 0.5975; neighbours 6 O at 1.87–2.35 Å
Mn ×4 at 0.3694 0.8449 0.3613; neighbours 5 O at 1.87–2.01 Å
Mn ×4 at 0.6208 0.8487 0.6065; neighbours 6 O at 1.85–2.36 Å
Mn ×4 at 0.8623 0.6528 0.3520; neighbours 6 O at 1.83–1.96 Å
Si ×4 at 0.0221 0.7620 0.7331; neighbours 4 O at 1.60–1.67 Å
Si ×4 at 0.3252 0.9256 0.0345; neighbours 4 O at 1.61–1.63 Å
Si ×4 at 0.7667 0.5572 0.9464; neighbours 4 O at 1.58–1.66 Å
Si ×4 at 0.7350 0.5642 0.4884; neighbours 4 O at 1.59–1.63 Å
Si ×4 at 0.2403 0.9397 0.4789; neighbours 4 O at 1.61–1.65 Å
Si ×4 at 0.4253 0.7594 0.7337; neighbours 4 O at 1.61–1.67 Å
O ×4 at 0.8058 0.7782 0.6193; neighbours 1 Si at 1.60 Å, 1 Mn at 2.01 Å, 2 Ba at 2.65–2.86 Å
O ×4 at 0.0174 0.7204 0.3445; neighbours 1 Si at 1.62 Å, 1 Mn at 1.91 Å, 2 Ba at 2.65–2.94 Å
O ×4 at 0.4716 0.4202 0.4919; neighbours 2 Si at 1.63 Å, 1 Ba at 2.84 Å
O ×4 at 0.9763 0.0788 0.5094; neighbours 2 Si at 1.65 Å, 1 Ba at 2.79 Å, 1 Na at 2.84 Å
O ×4 at 0.5969 0.8096 0.7441; neighbours 1 Si at 1.61 Å, 2 Mn at 1.92–2.19 Å, 1 Na at 2.80 Å
O ×4 at 0.3098 0.7774 0.1201; neighbours 1 Si at 1.61 Å, 1 Mn at 1.99 Å, 2 Ba at 2.70–2.86 Å
O ×4 at 0.5306 0.7182 0.8422; neighbours 1 Si at 1.62 Å, 1 Mn at 1.92 Å, 2 Ba at 2.73–2.83 Å
O ×4 at 0.3771 0.6886 0.9945; neighbours 2 Mn at 1.85–1.98 Å, 2 Ba at 2.59–2.69 Å
O ×4 at 0.8708 0.8116 0.9797; neighbours 2 Mn at 1.87–1.93 Å, 2 Ba at 2.66–2.74 Å
O ×4 at 0.4492 0.9181 0.5918; neighbours 1 Si at 1.61 Å, 1 Mn at 1.93 Å, 1 Na at 2.36 Å, 1 Ba at 2.92 Å
O ×4 at 0.6894 0.5905 0.3703; neighbours 1 Si at 1.63 Å, 1 Mn at 1.96 Å, 1 Na at 2.40 Å, 1 Ba at 2.78 Å
O ×4 at 0.1757 0.9898 0.7518; neighbours 1 Na at 2.34 Å, 1 Ba at 2.88 Å
O ×4 at 0.7725 0.9890 0.5400; neighbours 2 Si at 1.64–1.66 Å, 1 Ba at 3.04 Å
O ×4 at 0.2502 0.5066 0.5216; neighbours 2 Si at 1.61–1.63 Å, 2 Ba at 3.15–3.56 Å
O ×4 at 0.6555 0.8816 0.4549; neighbours 1 Si at 1.63 Å, 2 Mn at 1.96–2.36 Å, 1 Ba at 2.81 Å
O ×4 at 0.1365 0.6169 0.4443; neighbours 1 Si at 1.62 Å, 2 Mn at 1.89–2.35 Å, 1 Ba at 2.99 Å
O ×4 at 0.8590 0.8827 0.7333; neighbours 2 Mn at 1.83–1.90 Å, 1 Ba at 2.76 Å
O ×4 at 0.2289 0.8000 0.7356; neighbours 2 Si at 1.67 Å, 1 Na at 2.51 Å, 2 Ba at 3.09–3.21 Å
O ×4 at 0.9574 0.5856 0.5928; neighbours 1 Si at 1.59 Å, 1 Mn at 1.90 Å, 1 Ba at 2.84 Å
O ×4 at 0.2249 0.9128 0.3676; neighbours 1 Si at 1.62 Å, 1 Mn at 1.87 Å, 1 Ba at 2.69 Å
O ×4 at 0.0950 0.6929 0.7419; neighbours 1 Si at 1.64 Å, 2 Mn at 2.01–2.27 Å
O ×4 at 0.3741 0.8974 0.1504; neighbours 1 Si at 1.61 Å, 1 Mn at 1.95 Å, 2 Ba at 3.10–3.57 Å
O ×4 at 0.6523 0.5242 0.8315; neighbours 1 Si at 1.58 Å, 1 Ba at 2.64 Å, 1 Na at 2.85 Å
Volume 481.9 Å³ per formula unit, formation energy -2.691 eV/atom

---

Sr5Cr3O12F
Space group P6_3/m (No. 176), 42 atoms in the conventional cell
Cell: a = 9.910 Å, c = 7.419 Å
Sr ×6 at 0.7597 0.7510 0.2500; neighbours 1 F at 2.43 Å, 6 O at 2.50–2.69 Å
Sr ×4 at 0.3333 0.6667 0.4998; neighbours 9 O at 2.56–2.92 Å
Cr ×6 at 0.6004 0.9705 0.2500; neighbours 4 O at 1.70 Å
O ×6 at 0.5224 0.6910 0.7500; neighbours 1 Cr at 1.70 Å, 3 Sr at 2.56–2.69 Å
O ×6 at 0.5981 0.1290 0.7500; neighbours 1 Cr at 1.70 Å, 3 Sr at 2.50–2.57 Å
O ×12 at 0.2528 0.3441 0.4341; neighbours 1 Cr at 1.70 Å, 3 Sr at 2.51–2.92 Å
F ×2 at 0.0000 0.0000 0.2500; neighbours 3 Sr at 2.43 Å
Volume 315.5 Å³ per formula unit, formation energy -2.795 eV/atom

---

Ni5SnB2O10
Space group Pnma (No. 62), 72 atoms in the conventional cell
Cell: a = 9.254 Å, b = 6.072 Å, c = 12.230 Å
Ni ×4 at 0.2597 0.7500 0.6140; neighbours 6 O at 2.01–2.13 Å
Ni ×4 at 0.4912 0.2500 0.0006; neighbours 6 O at 2.06–2.11 Å
Ni ×8 at 0.0025 0.4956 0.2825; neighbours 6 O at 1.95–2.15 Å
Ni ×4 at 0.5000 0.5000 0.5000; neighbours 6 O at 2.00–2.13 Å
Sn ×4 at 0.2403 0.7500 0.1160; neighbours 6 O at 2.00–2.12 Å
B ×4 at 0.2728 0.2500 0.3577; neighbours 3 O at 1.37–1.40 Å
B ×4 at 0.2771 0.7500 0.3633; neighbours 3 O at 1.37–1.40 Å
O ×8 at 0.8881 0.5097 0.4225; neighbours 4 Ni at 2.02–2.13 Å, 1 Sn at 2.05 Å
O ×8 at 0.1044 0.9993 0.1432; neighbours 3 Ni at 1.95–2.01 Å, 1 Sn at 2.00 Å
O ×4 at 0.6240 0.2500 0.1407; neighbours 1 B at 1.38 Å, 3 Ni at 2.09–2.11 Å
O ×4 at 0.6289 0.7500 0.1415; neighbours 1 B at 1.37 Å, 3 Ni at 2.06–2.15 Å
O ×4 at 0.1501 0.7500 0.9565; neighbours 1 B at 1.40 Å, 1 Sn at 2.12 Å, 2 Ni at 2.13 Å
O ×4 at 0.3495 0.2500 0.2618; neighbours 1 B at 1.37 Å, 3 Ni at 2.07–2.13 Å
O ×4 at 0.6465 0.2500 0.7355; neighbours 1 B at 1.40 Å, 1 Sn at 2.10 Å, 2 Ni at 2.15 Å
O ×4 at 0.6469 0.2500 0.5407; neighbours 1 B at 1.37 Å, 3 Ni at 2.08–2.10 Å
Volume 171.8 Å³ per formula unit, formation energy -1.828 eV/atom

---

Na2SO4
Space group P1 (No. 1), 14 atoms in the conventional cell
Cell: a = 4.552 Å, b = 6.563 Å, c = 7.366 Å, α = 66.70 °, β = 83.13 °, γ = 80.27 °
Na ×1 at 0.3027 0.4957 0.9204; neighbours 4 O at 2.33–2.54 Å
Na ×1 at 0.8562 0.4876 0.6426; neighbours 7 O at 2.17–2.94 Å
Na ×1 at 0.8655 0.0366 0.0020; neighbours 5 O at 2.23–2.52 Å
Na ×1 at 0.8230 0.3229 0.2707; neighbours 6 O at 2.15–2.87 Å
S ×1 at 0.3822 0.0851 0.6265; neighbours 4 O at 1.44–1.64 Å
S ×1 at 0.4200 0.8222 0.3889; neighbours 4 O at 1.43–1.65 Å
O ×1 at 0.2374 0.9201 0.7883; neighbours 1 S at 1.44 Å, 2 Na at 2.41–2.54 Å
O ×1 at 0.1851 0.2593 0.4897; neighbours 1 S at 1.44 Å, 2 Na at 2.32–2.44 Å
O ×1 at 0.6162 0.1684 0.6805; neighbours 1 S at 1.44 Å, 3 Na at 2.43–2.87 Å
O ×1 at 0.2231 0.9868 0.2484; neighbours 1 S at 1.43 Å, 2 Na at 2.47–2.66 Å
O ×1 at 0.2828 0.6565 0.5552; neighbours 1 S at 1.44 Å, 3 Na at 2.30–2.70 Å
O ×1 at 0.6834 0.7285 0.3026; neighbours 1 S at 1.45 Å, 3 Na at 2.50–2.73 Å
O ×1 at 0.8137 0.3954 0.9602; neighbours 5 Na at 2.15–2.38 Å
O ×1 at 0.5767 0.9571 0.4900; neighbours 2 S at 1.64 Å, 2 Na at 2.65–2.94 Å
Volume 99.4 Å³ per formula unit, formation energy -1.700 eV/atom

---

Relaxed crystal structures (±0.07 eV/atom)

LiMg6BO8
Space group Amm2 (No. 38), 32 atoms in the conventional cell
Cell: a = 7.984 Å, b = 5.942 Å, c = 5.995 Å
Li ×2 at 0.0000 0.5000 0.5016
Mg ×2 at 0.0000 0.5000 0.9997
Mg ×2 at 0.5000 0.5000 0.0114
Mg ×8 at 0.2515 0.2526 0.2523
B ×2 at 0.5000 0.5000 0.5827
O ×4 at 0.3194 0.5000 0.4810
O ×4 at 0.2532 0.5000 1.0000
O ×4 at 0.0000 0.2497 0.2497
O ×4 at 0.5000 0.7058 0.7174
Volume 142.2 Å³ per formula unit, formation energy -2.903 eV/atom

LiCo3O4
Space group Cmmm (No. 65), 16 atoms in the conventional cell
Cell: a = 5.866 Å, b = 8.353 Å, c = 2.891 Å
Li ×2 at 0.0000 0.0000 0.0000
Co ×4 at 0.7500 0.7500 0.5000
Co ×2 at 0.0000 0.5000 0.0000
O ×4 at 0.2768 0.0000 0.5000
O ×4 at 0.0000 0.2683 0.0000
Volume 70.8 Å³ per formula unit, formation energy -1.456 eV/atom

MgV4P2O13
Space group P1 (No. 1), 20 atoms in the conventional cell
Cell: a = 4.968 Å, b = 5.290 Å, c = 8.792 Å, α = 80.66 °, β = 85.36 °, γ = 80.50 °
Mg ×1 at 0.0740 0.7463 0.2616
V ×1 at 0.0323 0.2438 0.3240
V ×1 at 0.8650 0.0275 0.6488
V ×1 at 0.5181 0.5621 0.0506
V ×1 at 0.2565 0.4013 0.6974
P ×1 at 0.9488 0.0309 0.9908
P ×1 at 0.5838 0.7574 0.4187
O ×1 at 0.7939 0.9458 0.4265
O ×1 at 0.8414 0.2305 0.1043
O ×1 at 0.5269 0.0991 0.6958
O ×1 at 0.0682 0.2783 0.5307
O ×1 at 0.2882 0.4274 0.2173
O ×1 at 0.9875 0.1741 0.8259
O ×1 at 0.7388 0.5861 0.2993
O ×1 at 0.5287 0.5971 0.5692
O ×1 at 0.4316 0.4714 0.8971
O ×1 at 0.0242 0.7132 0.6991
O ×1 at 0.2229 0.8924 0.0541
O ×1 at 0.3273 0.9129 0.3475
O ×1 at 0.7623 0.8305 0.9978
Volume 224.5 Å³ per formula unit, formation energy -2.494 eV/atom

ThRhSb
Space group F-43m (No. 216), 12 atoms in the conventional cell
Cell: a = 6.636 Å
Th ×4 at 0.0000 0.0000 0.0000
Sb ×4 at 0.0000 0.5000 0.0000
Rh ×4 at 0.7500 0.7500 0.2500
Volume 73.1 Å³ per formula unit, formation energy -1.153 eV/atom
Same arrangement of atoms: SrPdTe, LuPtBi, BaSrSi, CePdBi

NdSeO
Space group Cmce (No. 64), 24 atoms in the conventional cell
Cell: a = 13.099 Å, b = 5.925 Å, c = 5.919 Å
Nd ×8 at 0.6664 0.0000 0.5000
Se ×8 at 0.5000 0.6412 0.3584
O ×8 at 0.7500 0.7570 0.2500
Volume 57.4 Å³ per formula unit, formation energy -2.827 eV/atom

LaAl3
Space group P6_3/mmc (No. 194), 8 atoms in the conventional cell
Cell: a = 6.647 Å, c = 4.593 Å
La ×2 at 0.3333 0.6667 0.2500
Al ×6 at 0.8618 0.7236 0.2500
Volume 87.9 Å³ per formula unit, formation energy -0.493 eV/atom
Same arrangement of atoms: ThAl3, PrAl3, CeAl3, PuGa3

Na5Tb4Si4O16F
Space group I-4 (No. 82), 60 atoms in the conventional cell
Cell: a = 11.599 Å, c = 5.397 Å
Na ×8 at 0.4111 0.6052 0.7383
Na ×2 at 0.0000 0.5000 0.7500
Tb ×8 at 0.3844 0.1829 0.7260
Si ×8 at 0.2472 0.3966 0.7609
O ×8 at 0.3865 0.3913 0.7292
O ×8 at 0.1847 0.4514 0.5197
O ×8 at 0.2092 0.4657 0.0098
O ×8 at 0.7033 0.7648 0.3151
F ×2 at 0.0000 0.5000 0.2500
Volume 363.0 Å³ per formula unit, formation energy -3.280 eV/atom
Same arrangement of atoms: Na5Tm4Si4O16F, Na5Ca4P4O16F, Na5Eu4Si4O16F

Mg6YCo
Space group Amm2 (No. 38), 16 atoms in the conventional cell
Cell: a = 4.846 Å, b = 6.202 Å, c = 11.608 Å
Y ×2 at 0.0000 0.5000 0.3039
Mg ×4 at 0.0000 0.2558 0.0745
Mg ×2 at 0.0000 0.0000 0.3424
Mg ×4 at 0.5000 0.7514 0.4341
Mg ×2 at 0.5000 0.0000 0.1826
Co ×2 at 0.5000 0.5000 0.1541
Volume 174.4 Å³ per formula unit, formation energy 0.102 eV/atom